## Crystal structure (computed, ±0.7 kcal/mol per atom)

### KPb2Cl5
Space group P2_1/c (No. 14), 32 atoms in the conventional cell
Cell: a = 8.754 Å, b = 7.864 Å, c = 12.366 Å, β = 90.05 °
K ×4 at 0.9905 0.9494 0.6705
Pb ×4 at 0.4912 0.9946 0.6747
Pb ×4 at 0.2445 0.5676 0.4937
Cl ×4 at 0.5432 0.8335 0.9012
Cl ×4 at 0.2762 0.9612 0.4985
Cl ×4 at 0.9578 0.8217 0.9170
Cl ×4 at 0.2635 0.6897 0.7218
Cl ×4 at 0.7320 0.6536 0.6884
Volume 212.8 Å³ per formula unit, formation energy -278 kcal/mol

---

## Crystal structures (±0.03 eV per atom)

### TlSm2Br5
Space group P2_1/c (No. 14), 32 atoms in the conventional cell
Cell: a = 9.251 Å, b = 8.183 Å, c = 13.110 Å, β = 90.14 °
Sm ×4 at 0.4987 0.5277 0.3220
Sm ×4 at 0.2490 0.5751 0.0061
Tl ×4 at 0.9902 0.5451 0.3309
Br ×4 at 0.9602 0.6714 0.0906
Br ×4 at 0.2820 0.3334 0.1833
Br ×4 at 0.2691 0.8083 0.2805
Br ×4 at 0.2802 0.9574 0.0019
Br ×4 at 0.4582 0.1632 0.4017
Volume 248.1 Å³ per formula unit, formation energy -15.90 eV per formula unit

---

### LiFeF4
Space group C2/c (No. 15), 24 atoms in the conventional cell
Cell: a = 6.596 Å, b = 10.853 Å, c = 4.807 Å, β = 132.68 °
Li ×4 at 0.0000 0.6719 0.2500
Fe ×4 at 0.5000 0.4096 0.7500
F ×8 at 0.7274 0.4527 0.2787
F ×8 at 0.3045 0.6981 0.2934
Volume 63.2 Å³ per formula unit, formation energy -16.47 eV per formula unit